## Crystal structures (computed, machine-learned potential, ±0.7 kcal/mol per atom)

K3NaOs2O9
Space group C2 (No. 5), 60 atoms in the conventional cell
Cell: a = 10.274 Å, b = 5.925 Å, c = 14.321 Å, β = 92.27 °
K ×4 at 0.4912 0.5049 0.2518; neighbours 12 O at 2.77–3.16 Å
K ×4 at 0.1680 0.4852 0.3937; neighbours 12 O at 2.76–3.44 Å
K ×4 at 0.3417 0.0076 0.8924; neighbours 11 O at 2.80–3.12 Å
Na ×2 at 0.0000 0.9884 0.5000; neighbours 6 O at 2.24–2.32 Å
Na ×2 at 0.5000 0.5131 0.0000; neighbours 6 O at 2.25–2.31 Å
Os ×4 at 0.3285 0.9920 0.3496; neighbours 6 O at 1.76–2.14 Å
Os ×4 at 0.1733 0.5138 0.8518; neighbours 6 O at 1.75–2.11 Å
O ×4 at 0.4645 0.0026 0.2399; neighbours 2 Os at 1.89–2.14 Å, 4 K at 2.80–2.99 Å
O ×4 at 0.2556 0.2097 0.2540; neighbours 2 Os at 2.00–2.07 Å, 4 K at 2.76–2.99 Å
O ×4 at 0.2668 0.7899 0.2532; neighbours 2 Os at 1.92–2.11 Å, 4 K at 2.86–3.10 Å
O ×4 at 0.4272 0.2079 0.3976; neighbours 1 Os at 1.76 Å, 1 Na at 2.32 Å, 4 K at 2.81–3.44 Å
O ×4 at 0.1858 0.9940 0.4167; neighbours 1 Os at 1.78 Å, 1 Na at 2.29 Å, 4 K at 2.93–3.05 Å
O ×4 at 0.4032 0.7550 0.4105; neighbours 1 Os at 1.81 Å, 1 Na at 2.24 Å, 4 K at 2.89–3.23 Å
O ×4 at 0.1024 0.2974 0.9224; neighbours 1 Os at 1.80 Å, 1 Na at 2.30 Å, 4 K at 2.96–3.16 Å
O ×4 at 0.3359 0.4911 0.8914; neighbours 1 Os at 1.75 Å, 1 Na at 2.25 Å, 3 K at 2.77–3.06 Å
O ×4 at 0.1118 0.7473 0.9159; neighbours 1 Os at 1.79 Å, 1 Na at 2.31 Å, 4 K at 2.85–3.12 Å
Volume 217.8 Å³ per formula unit, formation energy -497 kcal/mol

K2Na3P3O10
Space group C2/c (No. 15), 72 atoms in the conventional cell
Cell: a = 9.777 Å, b = 5.556 Å, c = 18.524 Å, β = 96.18 °
K ×8 at 0.0946 0.2778 0.0773; neighbours 10 O at 2.76–3.54 Å
Na ×8 at 0.2189 0.6866 0.8292; neighbours 6 O at 2.35–2.79 Å
Na ×4 at 0.2500 0.7500 0.0000; neighbours 6 O at 2.33–2.35 Å
P ×8 at 0.0677 0.2244 0.8989; neighbours 4 O at 1.51–1.65 Å
P ×4 at 0.5000 0.5943 0.7500; neighbours 4 O at 1.50–1.60 Å
O ×8 at 0.4253 0.7175 0.9231; neighbours 1 P at 1.51 Å, 2 Na at 2.35–2.52 Å, 3 K at 2.76–3.16 Å
O ×8 at 0.1520 0.4363 0.9289; neighbours 1 P at 1.51 Å, 2 Na at 2.33–2.46 Å, 3 K at 2.76–3.00 Å
O ×8 at 0.1425 0.9866 0.9050; neighbours 1 P at 1.51 Å, 2 Na at 2.35 Å, 2 K at 2.79–2.87 Å
O ×8 at 0.0459 0.2878 0.8116; neighbours 2 P at 1.60–1.65 Å, 1 Na at 2.79 Å, 1 K at 3.54 Å
O ×8 at 0.3785 0.4543 0.7695; neighbours 1 P at 1.50 Å, 2 Na at 2.39–2.47 Å, 1 K at 3.10 Å
Volume 250.1 Å³ per formula unit, formation energy -1065 kcal/mol

KNa2P3O9
Space group P-1 (No. 2), 30 atoms in the conventional cell
Cell: a = 6.703 Å, b = 6.840 Å, c = 9.399 Å, α = 86.73 °, β = 69.98 °, γ = 75.47 °
K ×2 at 0.8413 0.0320 0.8362; neighbours 10 O at 2.65–3.33 Å
Na ×2 at 0.2856 0.7168 0.4869; neighbours 8 O at 2.33–2.99 Å
Na ×2 at 0.7725 0.5737 0.1702; neighbours 6 O at 2.36–2.53 Å
P ×2 at 0.2926 0.4561 0.1938; neighbours 4 O at 1.47–1.62 Å
P ×2 at 0.7629 0.7555 0.5241; neighbours 4 O at 1.47–1.63 Å
P ×2 at 0.6254 0.1131 0.2180; neighbours 4 O at 1.48–1.62 Å
O ×2 at 0.3933 0.6084 0.2292; neighbours 1 P at 1.48 Å, 2 Na at 2.36–2.38 Å, 1 K at 2.73 Å
O ×2 at 0.4787 0.2500 0.1260; neighbours 2 P at 1.62 Å, 2 K at 3.11–3.15 Å
O ×2 at 0.1492 0.3727 0.3500; neighbours 2 P at 1.62 Å, 1 Na at 2.99 Å, 1 K at 3.33 Å
O ×2 at 0.4320 0.0686 0.3656; neighbours 2 P at 1.62 Å, 1 Na at 2.86 Å, 1 K at 3.25 Å
O ×2 at 0.1569 0.5061 0.0958; neighbours 1 P at 1.47 Å, 2 Na at 2.36–2.45 Å, 1 K at 3.26 Å
O ×2 at 0.7520 0.2345 0.2608; neighbours 1 P at 1.48 Å, 2 Na at 2.33–2.45 Å, 1 K at 2.75 Å
O ×2 at 0.6677 0.6333 0.4522; neighbours 1 P at 1.48 Å, 3 Na at 2.39–2.53 Å
O ×2 at 0.9373 0.8515 0.4330; neighbours 1 P at 1.47 Å, 2 Na at 2.50–2.96 Å, 1 K at 2.65 Å
O ×2 at 0.2580 0.0776 0.8710; neighbours 1 P at 1.48 Å, 1 Na at 2.36 Å, 2 K at 2.71–3.01 Å
Volume 195.9 Å³ per formula unit, formation energy -880 kcal/mol

KNaPb8P6O24
Space group P3 (No. 143), 40 atoms in the conventional cell
Cell: a = 9.705 Å, c = 7.176 Å
K ×1 at 0.6667 0.3333 0.5192; neighbours 9 O at 2.64–2.85 Å
Na ×1 at 0.0000 0.0000 0.9976; neighbours 9 O at 2.43–3.02 Å
P ×3 at 0.3461 0.2854 0.7548; neighbours 4 O at 1.53–1.55 Å
P ×3 at 0.3093 0.0421 0.2408; neighbours 4 O at 1.53–1.55 Å
Pb ×3 at 0.3321 0.4074 0.2457; neighbours 6 O at 2.25–2.80 Å
Pb ×3 at 0.3293 0.9156 0.7523; neighbours 6 O at 2.20–2.70 Å
Pb ×1 at 0.6667 0.3333 0.0168; neighbours 9 O at 2.40–2.93 Å
Pb ×1 at 0.0000 0.0000 0.5145; neighbours 9 O at 2.46–2.88 Å
O ×3 at 0.1636 0.1894 0.7589; neighbours 1 P at 1.53 Å, 1 Na at 2.43 Å, 2 Pb at 2.46–2.65 Å
O ×3 at 0.4900 0.1483 0.2445; neighbours 1 P at 1.53 Å, 2 Pb at 2.40–2.80 Å, 1 K at 2.64 Å
O ×3 at 0.4163 0.1731 0.7666; neighbours 1 P at 1.55 Å, 2 Pb at 2.20–2.79 Å, 1 K at 2.77 Å
O ×3 at 0.2272 0.1432 0.2171; neighbours 1 P at 1.55 Å, 2 Pb at 2.25–2.88 Å, 1 Na at 2.49 Å
O ×3 at 0.4133 0.4014 0.9220; neighbours 1 P at 1.55 Å, 3 Pb at 2.46–2.93 Å
O ×3 at 0.2452 0.9438 0.4216; neighbours 1 P at 1.54 Å, 3 Pb at 2.57–2.78 Å
O ×3 at 0.2569 0.9199 0.0805; neighbours 1 P at 1.54 Å, 2 Pb at 2.46–2.49 Å, 1 Na at 3.02 Å
O ×3 at 0.4082 0.3883 0.5791; neighbours 1 P at 1.53 Å, 2 Pb at 2.54–2.70 Å, 1 K at 2.85 Å
Volume 585.3 Å³ per formula unit, formation energy -1972 kcal/mol

KNaTi4P6O24
Space group R-3 (No. 148), 108 atoms in the conventional cell
Cell: a = 8.331 Å, c = 22.442 Å
K ×3 at 0.6667 0.3333 0.3333; neighbours 12 O at 2.70–3.49 Å
Na ×3 at 0.3333 0.6667 0.1667; neighbours 6 O at 2.53 Å
Ti ×6 at 0.3333 0.6667 0.3128; neighbours 6 O at 1.90–1.96 Å
Ti ×6 at 0.0000 0.0000 0.1492; neighbours 6 O at 1.91–1.95 Å
P ×18 at 0.6636 0.6172 0.0843; neighbours 4 O at 1.52 Å
O ×18 at 0.5219 0.1207 0.1356; neighbours 1 P at 1.53 Å, 1 Ti at 1.91 Å
O ×18 at 0.1987 0.1803 0.3069; neighbours 1 P at 1.53 Å, 1 Ti at 1.90 Å, 1 K at 3.49 Å
O ×18 at 0.3260 0.8435 0.0762; neighbours 1 P at 1.52 Å, 1 Ti at 1.96 Å, 1 Na at 2.53 Å
O ×18 at 0.4544 0.2698 0.2355; neighbours 1 P at 1.53 Å, 1 Ti at 1.95 Å, 1 K at 2.70 Å
Volume 449.7 Å³ per formula unit, formation energy -2355 kcal/mol

KNaZnP2O7
Space group P2_1/c (No. 14), 48 atoms in the conventional cell
Cell: a = 7.422 Å, b = 7.219 Å, c = 14.475 Å, β = 120.45 °
K ×4 at 0.4975 0.2050 0.3967; neighbours 7 O at 2.79–3.14 Å
Na ×4 at 0.9833 0.4753 0.1120; neighbours 6 O at 2.27–2.62 Å
Zn ×4 at 0.0513 0.4794 0.3794; neighbours 4 O at 1.92–1.95 Å
P ×4 at 0.2736 0.2867 0.6020; neighbours 4 O at 1.50–1.61 Å
P ×4 at 0.7264 0.2168 0.2033; neighbours 4 O at 1.50–1.61 Å
O ×4 at 0.2302 0.5197 0.3188; neighbours 1 P at 1.53 Å, 1 Zn at 1.95 Å, 1 Na at 2.62 Å, 1 K at 2.85 Å
O ×4 at 0.7652 0.9015 0.4479; neighbours 1 P at 1.50 Å, 2 Na at 2.27–2.48 Å, 1 K at 2.79 Å
O ×4 at 0.1430 0.1824 0.1551; neighbours 1 P at 1.53 Å, 1 Zn at 1.94 Å, 1 Na at 2.35 Å, 1 K at 3.14 Å
O ×4 at 0.2559 0.4479 0.5300; neighbours 1 P at 1.52 Å, 1 Zn at 1.94 Å, 1 K at 2.96 Å
O ×4 at 0.1179 0.7388 0.6797; neighbours 1 P at 1.52 Å, 1 Zn at 1.92 Å, 1 Na at 2.29 Å
O ×4 at 0.2913 0.6416 0.8763; neighbours 1 P at 1.50 Å, 1 Na at 2.29 Å, 2 K at 2.87 Å
O ×4 at 0.4911 0.7048 0.2972; neighbours 2 P at 1.61 Å, 1 K at 2.85 Å
Volume 167.1 Å³ per formula unit, formation energy -693 kcal/mol

KNa4PdTe2O22
Space group P-1 (No. 2), 60 atoms in the conventional cell
Cell: a = 7.912 Å, b = 10.780 Å, c = 11.742 Å, α = 74.37 °, β = 87.33 °, γ = 69.54 °
K ×2 at 0.6118 0.1377 0.7113; neighbours 9 O at 2.62–3.08 Å
Na ×2 at 0.8531 0.4599 0.8453; neighbours 6 O at 2.19–2.85 Å
Na ×2 at 0.0295 0.0949 0.5745; neighbours 4 O at 2.37–2.51 Å
Na ×2 at 0.5201 0.8995 0.9153; neighbours 6 O at 2.33–2.71 Å
Na ×2 at 0.1124 0.5221 0.6574; neighbours 6 O at 2.19–2.89 Å
Te ×2 at 0.9519 0.8067 0.7097; neighbours 5 O at 1.83–2.02 Å
Te ×2 at 0.1340 0.1632 0.8390; neighbours 6 O at 1.84–2.09 Å
Pd ×2 at 0.9815 0.9273 0.9078; neighbours 6 O at 1.96–2.03 Å
O ×2 at 0.8345 0.9668 0.5963; neighbours 1 Te at 1.84 Å, 2 Na at 2.37 Å, 1 K at 2.68 Å
O ×2 at 0.5018 0.6493 0.7570; neighbours 1 O at 1.20 Å, 1 Na at 2.85 Å
O ×2 at 0.1183 0.7331 0.6074; neighbours 1 Te at 1.86 Å, 2 Na at 2.21–2.44 Å
O ×2 at 0.8763 0.6588 0.7541; neighbours 1 Te at 1.83 Å, 2 Na at 2.19–2.39 Å
O ×2 at 0.7987 0.8865 0.8327; neighbours 1 Pd at 1.96 Å, 1 Te at 2.02 Å, 1 Na at 2.34 Å, 1 K at 2.62 Å
O ×2 at 0.1302 0.8257 0.8017; neighbours 1 Te at 1.91 Å, 1 Pd at 1.96 Å
O ×2 at 0.9565 0.1029 0.7835; neighbours 1 Te at 1.94 Å, 1 Pd at 2.01 Å, 1 Na at 2.51 Å, 1 K at 2.76 Å
O ×2 at 0.1705 0.9822 0.9729; neighbours 2 Pd at 2.03 Å, 1 Te at 2.09 Å, 1 Na at 2.71 Å
O ×2 at 0.9935 0.2373 0.9591; neighbours 1 Te at 1.92 Å, 1 Pd at 1.98 Å, 1 Na at 2.31 Å
O ×2 at 0.3191 0.0600 0.7552; neighbours 1 Te at 1.91 Å, 1 Na at 2.38 Å, 1 K at 2.71 Å
O ×2 at 0.0533 0.3335 0.7317; neighbours 1 Te at 1.84 Å, 2 Na at 2.19–2.33 Å
O ×2 at 0.3624 0.1581 0.8915; neighbours 1 Te at 1.92 Å, 2 Na at 2.33–2.57 Å, 1 K at 2.83 Å
O ×2 at 0.7818 0.5489 0.0293; neighbours 1 O at 1.20 Å, 1 Na at 2.56 Å
O ×2 at 0.6121 0.4304 0.6470; neighbours 1 O at 1.21 Å, 1 K at 3.04 Å
O ×2 at 0.2101 0.3239 0.4929; neighbours 1 O at 1.20 Å, 1 Na at 2.88 Å
O ×2 at 0.4129 0.6870 0.9936; neighbours 1 O at 1.20 Å, 1 Na at 2.64 Å
O ×2 at 0.4764 0.7612 0.6901; neighbours 1 O at 1.20 Å
O ×2 at 0.4618 0.0338 0.5329; neighbours 1 O at 1.20 Å, 1 K at 3.08 Å
O ×2 at 0.6024 0.3479 0.9012; neighbours 1 O at 1.20 Å, 1 Na at 2.64 Å
O ×2 at 0.3413 0.3331 0.5329; neighbours 1 O at 1.20 Å, 1 K at 2.88 Å, 1 Na at 2.89 Å
O ×2 at 0.2516 0.5008 0.8713; neighbours 1 O at 1.20 Å, 1 Na at 2.71 Å
O ×2 at 0.6933 0.3831 0.5698; neighbours 1 O at 1.21 Å, 1 K at 2.98 Å
Volume 451.2 Å³ per formula unit, formation energy -552 kcal/mol

KNaPrTaO5
Space group P4/nmm (No. 129), 18 atoms in the conventional cell, origin choice 2
Cell: a = 5.722 Å, c = 8.217 Å
K ×2 at 0.2500 0.7500 0.0000; neighbours 12 O at 2.87–3.37 Å
Na ×2 at 0.2500 0.2500 0.2410; neighbours 5 O at 2.26–2.30 Å
Pr ×2 at 0.2500 0.7500 0.5000; neighbours 8 O at 2.47 Å
Ta ×2 at 0.7500 0.7500 0.2571; neighbours 5 O at 1.84–1.95 Å
O ×2 at 0.7500 0.7500 0.0335; neighbours 1 Ta at 1.84 Å, 1 Na at 2.26 Å, 4 K at 2.87 Å
O ×8 at 0.5197 0.5197 0.3279; neighbours 1 Ta at 1.95 Å, 1 Na at 2.30 Å, 2 Pr at 2.47 Å, 2 K at 3.37 Å
Volume 134.5 Å³ per formula unit, formation energy -624 kcal/mol